# Relaxed crystal structure (calculated, from a machine-learned potential, ±0.03 eV per atom)

### Li4NO
Space group P4/mmm (No. 123), 6 atoms in the conventional cell
Cell: a = 3.243 Å, c = 4.906 Å
Li ×4; neighbours 2 O at 1.98 Å, 2 N at 2.08 Å
N ×1; neighbours 8 Li at 2.08 Å
O ×1; neighbours 8 Li at 1.98 Å
Volume 51.6 Å³ per formula unit, formation energy -6.25 eV per formula unit
Same arrangement of atoms: MgTiH4, KCeF4, Na4TeSe, NaErF4


# Relaxed crystal structures (±0.03 eV/atom)

Li2PNO2
Space group Cmc2_1 (No. 36), 24 atoms in the conventional cell
Cell: a = 8.974 Å, b = 5.361 Å, c = 4.682 Å
Li ×8; neighbours 3 O at 1.94–1.97 Å, 1 N at 2.06 Å
P ×4; neighbours 2 O at 1.54 Å, 2 N at 1.62 Å
N ×4; neighbours 2 P at 1.62 Å, 2 Li at 2.06 Å
O ×8; neighbours 1 P at 1.54 Å, 3 Li at 1.94–1.97 Å
Volume 56.3 Å³ per formula unit, formation energy -2.114 eV/atom

---

LiP3N2O11
Space group P2_1/c (No. 14), 68 atoms in the conventional cell
Cell: a = 8.565 Å, b = 14.212 Å, c = 7.819 Å, β = 110.56 °
Li ×4; neighbours 4 O at 1.86–1.99 Å
P ×4; neighbours 4 O at 1.48–1.62 Å
P ×4; neighbours 4 O at 1.48–1.61 Å
P ×4; neighbours 4 O at 1.48–1.60 Å
N ×4; neighbours 1 O at 1.07 Å
N ×4; neighbours 1 O at 1.07 Å
O ×4; neighbours 1 P at 1.48 Å, 1 Li at 1.96 Å
O ×4; neighbours 1 P at 1.48 Å, 1 Li at 1.86 Å
O ×4; neighbours 2 P at 1.60–1.62 Å
O ×4; neighbours 2 P at 1.60 Å
O ×4; neighbours 1 P at 1.48 Å, 1 Li at 1.93 Å
O ×4; neighbours 1 P at 1.49 Å
O ×4; neighbours 1 P at 1.50 Å, 1 Li at 1.99 Å
O ×4; neighbours 1 P at 1.48 Å
O ×4; neighbours 2 P at 1.59 Å
O ×4; neighbours 1 N at 1.07 Å
O ×4; neighbours 1 N at 1.07 Å
Volume 222.8 Å³ per formula unit, formation energy -1.674 eV/atom

---

Li3RhN6O16
Space group P1 (No. 1), 52 atoms in the conventional cell
Cell: a = 7.090 Å, b = 9.307 Å, c = 10.218 Å, α = 90.41 °, β = 90.45 °, γ = 108.71 °
Li ×1; neighbours 4 O at 1.95–2.41 Å
Li ×1; neighbours 5 O at 1.95–2.43 Å
Li ×1; neighbours 4 O at 1.96–2.35 Å
Li ×1; neighbours 4 O at 1.96–2.34 Å
Li ×1; neighbours 6 O at 1.96–2.20 Å
Li ×1; neighbours 6 O at 2.00–2.14 Å
Rh ×1; neighbours 6 N at 2.05 Å
Rh ×1; neighbours 6 N at 2.05 Å
N ×1; neighbours 2 O at 1.21–1.26 Å, 1 Rh at 2.05 Å
N ×1; neighbours 2 O at 1.21–1.26 Å, 1 Rh at 2.05 Å
N ×1; neighbours 2 O at 1.21–1.26 Å, 1 Rh at 2.06 Å
N ×1; neighbours 2 O at 1.21–1.26 Å, 1 Rh at 2.06 Å
N ×1; neighbours 2 O at 1.21–1.26 Å, 1 Rh at 2.06 Å
N ×1; neighbours 2 O at 1.24 Å, 1 Rh at 2.05 Å
N ×1; neighbours 2 O at 1.24 Å, 1 Rh at 2.05 Å
N ×1; neighbours 2 O at 1.21–1.26 Å, 1 Rh at 2.05 Å
N ×1; neighbours 2 O at 1.21–1.25 Å, 1 Rh at 2.06 Å
N ×1; neighbours 2 O at 1.24 Å, 1 Rh at 2.05 Å
N ×1; neighbours 2 O at 1.24 Å, 1 Rh at 2.05 Å
N ×1; neighbours 2 O at 1.21–1.26 Å, 1 Rh at 2.05 Å
O ×1; neighbours 1 N at 1.21 Å
O ×1; neighbours 1 N at 1.24 Å, 1 Li at 2.01 Å
O ×1; neighbours 1 N at 1.24 Å, 1 Li at 1.98 Å
O ×1; neighbours 1 N at 1.21 Å
O ×1; neighbours 1 N at 1.21 Å
O ×1; neighbours 1 N at 1.24 Å, 1 Li at 2.01 Å
O ×1; neighbours 1 N at 1.24 Å, 1 Li at 1.98 Å
O ×1; neighbours 1 N at 1.21 Å
O ×1; neighbours 1 O at 1.21 Å
O ×1; neighbours 1 O at 1.21 Å
O ×1; neighbours 2 O at 1.47 Å
O ×1; neighbours 2 O at 1.47 Å, 1 Li at 2.22 Å
O ×1; neighbours 1 N at 1.26 Å, 2 Li at 1.97 Å
O ×1; neighbours 1 N at 1.24 Å, 2 Li at 2.20–2.34 Å
O ×1; neighbours 1 N at 1.24 Å, 2 Li at 2.13–2.41 Å
O ×1; neighbours 1 N at 1.26 Å, 2 Li at 1.97–2.04 Å
O ×1; neighbours 1 N at 1.25 Å, 2 Li at 1.96 Å
O ×1; neighbours 1 N at 1.24 Å, 2 Li at 2.19–2.35 Å
O ×1; neighbours 1 N at 1.24 Å, 2 Li at 2.14–2.43 Å
O ×1; neighbours 1 N at 1.26 Å, 2 Li at 1.96–2.04 Å
O ×1; neighbours 1 N at 1.26 Å, 2 Li at 1.95–2.02 Å
O ×1; neighbours 1 N at 1.26 Å, 2 Li at 1.95–2.01 Å
O ×1; neighbours 1 N at 1.26 Å, 2 Li at 1.96–2.00 Å
O ×1; neighbours 1 N at 1.26 Å, 2 Li at 1.97–2.00 Å
O ×1; neighbours 1 N at 1.21 Å
O ×1; neighbours 1 N at 1.21 Å
O ×1; neighbours 1 N at 1.21 Å
O ×1; neighbours 1 N at 1.21 Å
O ×1; neighbours 1 O at 1.21 Å
O ×1; neighbours 2 O at 1.47 Å
O ×1; neighbours 1 O at 1.21 Å
O ×1; neighbours 2 O at 1.47 Å
Volume 319.3 Å³ per formula unit, formation energy -0.515 eV/atom

---

Li2SmN5O15
Space group Pnnm (No. 58), 92 atoms in the conventional cell
Cell: a = 9.050 Å, b = 10.280 Å, c = 11.404 Å
Li ×8; neighbours 6 O at 2.04–2.31 Å
Sm ×2; neighbours 12 O at 2.55–2.59 Å
Sm ×2; neighbours 12 O at 2.49–2.70 Å
N ×4; neighbours 3 O at 1.21–1.27 Å
N ×4; neighbours 3 O at 1.23–1.29 Å
N ×8; neighbours 3 O at 1.22–1.27 Å
N ×4; neighbours 3 O at 1.24–1.26 Å
O ×8; neighbours 1 N at 1.27 Å, 1 Li at 2.19 Å, 1 Sm at 2.49 Å
O ×4; neighbours 1 N at 1.29 Å, 2 Sm at 2.55–2.61 Å
O ×8; neighbours 1 N at 1.26 Å, 1 Li at 2.10 Å, 1 Sm at 2.70 Å
O ×4; neighbours 1 N at 1.23 Å, 1 Sm at 2.58 Å
O ×4; neighbours 1 N at 1.24 Å, 2 Li at 2.19 Å
O ×4; neighbours 1 N at 1.21 Å
O ×4; neighbours 1 N at 1.24 Å, 1 Sm at 2.54 Å
O ×8; neighbours 1 N at 1.26 Å, 1 Li at 2.31 Å, 1 Sm at 2.59 Å
O ×8; neighbours 1 N at 1.27 Å, 1 Li at 2.04 Å, 1 Sm at 2.55 Å
O ×8; neighbours 1 N at 1.22 Å, 1 Li at 2.27 Å
Volume 265.3 Å³ per formula unit, formation energy -1.019 eV/atom

---

LiSr2Ti6N2O11
Space group P1 (No. 1), 22 atoms in the conventional cell
Cell: a = 3.898 Å, b = 7.723 Å, c = 9.039 Å, α = 94.91 °, β = 90.02 °, γ = 104.49 °
Sr ×1; neighbours 11 O at 2.64–3.32 Å
Sr ×1; neighbours 3 N at 2.56–2.80 Å, 8 O at 2.65–3.17 Å
Li ×1; neighbours 4 O at 1.86–1.97 Å
Ti ×1; neighbours 5 O at 1.93–2.12 Å, 1 N at 2.04 Å, 2 Ti at 2.86 Å
Ti ×1; neighbours 5 O at 1.91–2.07 Å, 1 N at 1.98 Å
Ti ×1; neighbours 6 O at 1.79–2.18 Å
Ti ×1; neighbours 3 N at 1.85–1.98 Å, 3 O at 2.07–2.24 Å, 2 Ti at 2.86 Å
Ti ×1; neighbours 6 O at 1.77–2.36 Å
Ti ×1; neighbours 1 N at 1.80 Å, 5 O at 1.88–2.30 Å
N ×1; neighbours 4 Ti at 1.98–2.04 Å, 1 Sr at 2.80 Å
N ×1; neighbours 2 Ti at 1.80–1.85 Å, 2 Sr at 2.56 Å
O ×1; neighbours 2 Ti at 1.91–2.12 Å, 2 Li at 1.96 Å, 2 Sr at 3.14–3.17 Å
O ×1; neighbours 2 Ti at 1.85–1.99 Å, 2 Sr at 2.74–2.76 Å
O ×1; neighbours 2 Ti at 1.79–1.93 Å, 2 Sr at 2.92–2.94 Å
O ×1; neighbours 3 Ti at 1.96–2.07 Å, 1 Li at 1.97 Å, 2 Sr at 3.08–3.27 Å
O ×1; neighbours 1 Li at 1.86 Å, 4 Ti at 1.96–2.36 Å
O ×1; neighbours 4 Ti at 2.00–2.17 Å, 1 Sr at 3.32 Å
O ×1; neighbours 4 Ti at 2.03–2.18 Å
O ×1; neighbours 3 Ti at 1.98–2.10 Å, 2 Sr at 2.78–2.93 Å
O ×1; neighbours 2 Ti at 1.80–2.11 Å, 2 Sr at 2.65 Å
O ×1; neighbours 2 Ti at 1.77–2.30 Å, 2 Sr at 2.64 Å
O ×1; neighbours 2 Ti at 1.88–2.01 Å, 4 Sr at 2.84–3.01 Å
Volume 262.4 Å³ per formula unit, formation energy -2.884 eV/atom

---

LiSr2Ti6N2O11
Space group Cm (No. 8), 44 atoms in the conventional cell
Cell: a = 14.757 Å, b = 3.880 Å, c = 9.461 Å, β = 101.41 °
Sr ×2; neighbours 8 O at 2.52–2.73 Å
Sr ×2; neighbours 7 O at 2.60–3.29 Å, 3 N at 2.72–3.07 Å
Li ×2; neighbours 4 O at 1.85–2.02 Å
Ti ×2; neighbours 5 O at 1.94–2.06 Å, 1 N at 1.98 Å, 2 Ti at 2.86 Å
Ti ×2; neighbours 5 O at 1.85–2.12 Å, 1 N at 1.94 Å
Ti ×2; neighbours 6 O at 1.79–2.31 Å
Ti ×2; neighbours 3 N at 1.84–1.98 Å, 3 O at 2.07–2.33 Å, 2 Ti at 2.86 Å
Ti ×2; neighbours 6 O at 1.75–2.39 Å
Ti ×2; neighbours 1 N at 1.79 Å, 5 O at 1.83–2.50 Å
N ×2; neighbours 4 Ti at 1.94–1.98 Å, 1 Sr at 3.07 Å
N ×2; neighbours 2 Ti at 1.79–1.84 Å, 2 Sr at 2.72 Å
O ×2; neighbours 2 Ti at 1.85–2.06 Å, 2 Sr at 2.60 Å
O ×2; neighbours 2 Ti at 1.90–2.07 Å, 2 Li at 1.95 Å
O ×2; neighbours 2 Ti at 1.79–2.06 Å, 2 Sr at 2.73 Å
O ×2; neighbours 3 Ti at 1.94–2.07 Å, 2 Sr at 2.68–3.26 Å
O ×2; neighbours 1 Li at 1.85 Å, 4 Ti at 1.96–2.33 Å
O ×2; neighbours 4 Ti at 1.98–2.39 Å, 1 Li at 2.02 Å
O ×2; neighbours 4 Ti at 2.02–2.31 Å
O ×2; neighbours 3 Ti at 1.99 Å, 1 Sr at 2.64 Å
O ×2; neighbours 2 Ti at 1.81–2.09 Å, 2 Sr at 2.71 Å
O ×2; neighbours 2 Ti at 1.75–2.50 Å, 2 Sr at 2.52 Å
O ×2; neighbours 2 Ti at 1.83–1.99 Å, 4 Sr at 2.57–3.29 Å
Volume 265.5 Å³ per formula unit, formation energy -2.914 eV/atom